Crystal structures of DyBr2 (computed, machine-learned potential, ±1.9 kJ/mol)

1) P4_2/mnm, 106.6 Å³ per formula unit, relative energy 10.6 kJ/mol
   Dy: 6 Br at 2.95 Å
   Br: 3 Dy at 2.95 Å
2) Pbca, 91.8 Å³ per formula unit, relative energy 0.0 kJ/mol
   Dy: 7 Br at 2.95–3.08 Å
   Br: 4 Dy at 3.03–3.08 Å
   Br: 3 Dy at 2.95–3.05 Å

---

Crystal structures of DyCl3O6 (±6 kJ/mol)

1) P-1, 207.0 Å³ per formula unit, energy above the lowest 0.0 kJ/mol; a = 5.221 Å, b = 8.225 Å, c = 9.728 Å, α = 87.6 °, β = 83.8 °, γ = 86.0 °
   Dy: 5 O at 2.09–2.28 Å, 6 Cl at 2.84–3.67 Å
   Cl: 1 to 2 O at 1.55–1.67 Å, 2 Dy at 2.84–3.67 Å
   O: 0 to 1 Cl at 1.55–1.67 Å, 0 to 2 Dy at 2.09–2.28 Å, 0 to 1 O at 1.18–1.22 Å

2) P1, 163.2 Å³ per formula unit, energy above the lowest 27.6 kJ/mol; a = 4.611 Å, b = 7.506 Å, c = 9.565 Å, α = 83.3 °, β = 84.4 °, γ = 85.5 °
   Dy: 8 O at 2.25–2.65 Å, 7 Cl at 3.17–3.67 Å
   Cl: 2 O at 1.56–1.59 Å, 2 to 3 Dy at 3.17–3.67 Å
   O: 1 Cl at 1.56–1.59 Å, 1 to 2 Dy at 2.25–2.65 Å

---

Crystal structures of DyCo4Al (±0.9 kcal/mol)

a) P-6m2, 85.5 Å³ per formula unit, relative energy 2.5 kcal/mol; a = 5.030 Å, c = 3.900 Å
   Dy (0.667, 0.333, 0.500): 15 Co at 2.90–3.18 Å, 3 Al at 2.90 Å, 2 Dy at 3.90 Å
   Al (0.000, 0.000, 0.500): 9 Co at 2.44–2.90 Å, 3 Dy at 2.90 Å
   Co (0.333, 0.667, 0.500): 6 Co at 2.42 Å, 3 Al at 2.90 Å, 3 Dy at 2.90 Å
   Co (0.662, 0.831, 0.000): 6 Co at 2.42–2.55 Å, 2 Al at 2.44 Å, 4 Dy at 3.18 Å

b) Cmmm, 85.7 Å³ per formula unit, relative energy 0.0 kcal/mol; a = 4.912 Å, b = 8.697 Å, c = 4.012 Å
   Dy (0.500, 0.000, 0.000): 14 Co at 2.81–3.20 Å, 4 Al at 3.17 Å, 2 Dy at 4.01 Å
   Al (0.500, 0.500, 0.500): 8 Co at 2.50–2.53 Å, 4 Dy at 3.17 Å
   Co (0.500, 0.323, 0.000): 7 Co at 2.44–3.07 Å, 2 Al at 2.53 Å, 3 Dy at 2.81–2.90 Å
   Co (0.250, 0.250, 0.500): 6 Co at 2.44–2.46 Å, 2 Al at 2.50 Å, 4 Dy at 3.20 Å

---

Crystal structures of DyCoC (±0.5 kcal/mol)

A) P4_2/mmc, 45.1 Å³ per formula unit, energy above the lowest 0.0 kcal/mol; a = 3.626 Å, c = 6.855 Å
   Dy (0.500, 0.500, 0.750): 4 C at 2.49 Å, 8 Co at 3.08 Å, 6 Dy at 3.43–3.63 Å
   Co (0.000, 0.000, 0.000): 2 C at 1.81 Å, 8 Dy at 3.08 Å, 2 Co at 3.43 Å
   C (0.000, 0.500, 0.500): 2 Co at 1.81 Å, 4 Dy at 2.49 Å

B) P4/mmm, 45.3 Å³ per formula unit, energy above the lowest 2.7 kcal/mol; a = 3.528 Å, c = 3.636 Å
   Dy (0.500, 0.500, 0.000): 4 C at 2.49 Å, 8 Co at 3.09 Å, 6 Dy at 3.53–3.64 Å
   Co (0.000, 0.000, 0.500): 2 C at 1.82 Å, 8 Dy at 3.09 Å
   C (0.000, 0.000, 0.000): 2 Co at 1.82 Å, 4 Dy at 2.49 Å